Relaxed crystal structures (calculated, ±0.7 kcal/mol per atom)

Zn3MnF6
Space group P-1 (No. 2), 10 atoms in the conventional cell
Cell: a = 4.710 Å, b = 5.481 Å, c = 5.942 Å, α = 90.09 °, β = 91.03 °, γ = 95.58 °
Mn ×1 at 0.5000 0.0000 0.0000; neighbours 6 F at 2.04–2.14 Å
Zn ×1 at 0.0000 0.5000 0.0000; neighbours 4 F at 1.87–1.98 Å
Zn ×2 at 0.5379 0.2935 0.4644; neighbours 3 F at 2.03–2.09 Å, 1 Zn at 2.36 Å
F ×2 at 0.7928 0.2450 0.1857; neighbours 2 Zn at 1.98–2.09 Å, 1 Mn at 2.12 Å
F ×2 at 0.7310 0.7138 0.0756; neighbours 1 Zn at 1.87 Å, 1 Mn at 2.04 Å
F ×2 at 0.6701 0.0299 0.6689; neighbours 2 Zn at 2.03–2.09 Å, 1 Mn at 2.14 Å
Volume 152.7 Å³ per formula unit, formation energy -528 kcal/mol

---

ZnMnF4
Space group C2/c (No. 15), 24 atoms in the conventional cell
Cell: a = 11.084 Å, b = 5.270 Å, c = 5.089 Å, β = 112.34 °
Mn ×4 at 0.2500 0.7500 0.5000; neighbours 6 F at 2.08–2.29 Å
Zn ×4 at 0.0000 0.7025 0.7500; neighbours 6 F at 1.97–2.09 Å
F ×8 at 0.1101 0.5753 0.1511; neighbours 2 Zn at 2.05–2.09 Å, 1 Mn at 2.08 Å
F ×8 at 0.3616 0.5792 0.2804; neighbours 1 Zn at 1.97 Å, 2 Mn at 2.15–2.29 Å
Volume 68.7 Å³ per formula unit, formation energy -384 kcal/mol

---

Zn3MnF6
Space group P1 (No. 1), 10 atoms in the conventional cell
Cell: a = 3.356 Å, b = 5.354 Å, c = 7.840 Å, α = 70.23 °, β = 89.09 °, γ = 80.71 °
Mn ×1 at 0.7759 0.0850 0.9053; neighbours 7 F at 2.05–2.40 Å
Zn ×1 at 0.3585 0.5084 0.0916; neighbours 6 F at 1.96–2.16 Å
Zn ×1 at 0.1890 0.5886 0.5817; neighbours 3 F at 2.09–2.17 Å, 1 Zn at 2.38 Å
Zn ×1 at 0.8935 0.0428 0.4243; neighbours 3 F at 2.08–2.10 Å, 1 Zn at 2.38 Å
F ×1 at 0.3338 0.2937 0.3651; neighbours 3 Zn at 2.07–2.10 Å
F ×1 at 0.7488 0.3332 0.6273; neighbours 2 Zn at 2.09–2.12 Å, 1 Mn at 2.13 Å
F ×1 at 0.3210 0.8805 0.8655; neighbours 2 Mn at 2.05–2.10 Å, 1 Zn at 2.16 Å
F ×1 at 0.8125 0.1881 0.1399; neighbours 2 Zn at 2.03–2.10 Å, 1 Mn at 2.10 Å
F ×1 at 0.2455 0.3914 0.8736; neighbours 2 Zn at 2.07–2.17 Å, 2 Mn at 2.17–2.40 Å
F ×1 at 0.8214 0.6883 0.1257; neighbours 2 Zn at 1.96–2.02 Å, 1 Mn at 2.22 Å
Volume 130.7 Å³ per formula unit, formation energy -544 kcal/mol

---

ZnMnF5
Space group P2_1/c (No. 14), 28 atoms in the conventional cell
Cell: a = 4.992 Å, b = 9.443 Å, c = 7.684 Å, β = 110.56 °
Mn ×4 at 0.3861 0.7593 0.6260; neighbours 6 F at 1.80–2.13 Å
Zn ×4 at 0.9748 0.0128 0.7726; neighbours 6 F at 1.97–2.17 Å
F ×4 at 0.0787 0.8789 0.6110; neighbours 1 Mn at 1.88 Å, 1 Zn at 1.97 Å
F ×4 at 0.1402 0.6121 0.5085; neighbours 1 Mn at 1.86 Å, 2 Zn at 2.08–2.17 Å
F ×4 at 0.3767 0.3991 0.7525; neighbours 1 Mn at 1.80 Å, 1 Zn at 2.01 Å
F ×4 at 0.3061 0.1421 0.8466; neighbours 1 Mn at 1.84 Å, 1 Zn at 1.97 Å
F ×4 at 0.3160 0.6645 0.8583; neighbours 1 Zn at 2.04 Å, 2 Mn at 2.09–2.13 Å
Volume 84.8 Å³ per formula unit, formation energy -430 kcal/mol

---

MnZrF6
Space group Fm-3m (No. 225), 32 atoms in the conventional cell
Cell: a = 8.204 Å
Zr ×4 at 0.0000 0.0000 0.0000; neighbours 6 F at 2.00 Å
Mn ×4 at 0.0000 0.0000 0.5000; neighbours 6 F at 2.10 Å
F ×24 at 0.2558 0.5000 0.0000; neighbours 1 Zr at 2.00 Å, 1 Mn at 2.10 Å
Volume 138.1 Å³ per formula unit, formation energy -664 kcal/mol

---

MoF3
Space group R-3c (No. 167), 24 atoms in the conventional cell
Cell: a = 5.142 Å, c = 14.460 Å
Mo ×6 at 0.3333 0.6667 0.1667; neighbours 6 F at 2.04 Å
F ×18 at 0.3062 0.9729 0.0833; neighbours 2 Mo at 2.04 Å
Volume 55.2 Å³ per formula unit, formation energy -221 kcal/mol


Relaxed crystal structures (±0.03 eV per atom)

### MoF5
Space group Cc (No. 9), 24 atoms in the conventional cell
Cell: a = 9.573 Å, b = 4.886 Å, c = 7.496 Å, β = 113.42 °
Mo ×4 at 0.5000 0.4995 0.5012; neighbours 6 F at 1.80–2.01 Å
F ×4 at 0.0002 0.1448 0.2504; neighbours 2 Mo at 2.00 Å
F ×4 at 0.1850 0.8494 0.1297; neighbours 1 Mo at 1.80 Å
F ×4 at 0.3150 0.3524 0.3668; neighbours 1 Mo at 1.80 Å
F ×4 at 0.0944 0.6858 0.4621; neighbours 1 Mo at 1.86 Å
F ×4 at 0.4051 0.1870 0.0397; neighbours 1 Mo at 1.86 Å
Volume 80.4 Å³ per formula unit, formation energy -14.22 eV per formula unit

### MoF5
Space group P2_1/c (No. 14), 24 atoms in the conventional cell
Cell: a = 5.089 Å, b = 9.366 Å, c = 7.634 Å, β = 113.72 °
Mo ×4 at 0.2558 0.7481 0.0342; neighbours 6 F at 1.80–2.05 Å
F ×4 at 0.9202 0.8490 0.9895; neighbours 1 Mo at 1.86 Å
F ×4 at 0.0393 0.6045 0.8904; neighbours 1 Mo at 1.80 Å
F ×4 at 0.5293 0.4041 0.3672; neighbours 1 Mo at 1.80 Å
F ×4 at 0.4125 0.1425 0.4188; neighbours 1 Mo at 1.86 Å
F ×4 at 0.2616 0.6846 0.2805; neighbours 2 Mo at 1.96–2.05 Å
Volume 83.3 Å³ per formula unit, formation energy -14.18 eV per formula unit

### MoF6
Space group Pnma (No. 62), 28 atoms in the conventional cell
Cell: a = 9.284 Å, b = 8.482 Å, c = 4.903 Å
Mo ×4 at 0.3727 0.7500 0.5861; neighbours 6 F at 1.82 Å
F ×4 at 0.5115 0.2500 0.7127; neighbours 1 Mo at 1.82 Å
F ×8 at 0.2392 0.4015 0.9324; neighbours 1 Mo at 1.82 Å
F ×4 at 0.7425 0.2500 0.1134; neighbours 1 Mo at 1.82 Å
F ×8 at 0.9847 0.5987 0.7586; neighbours 1 Mo at 1.82 Å
Volume 96.5 Å³ per formula unit, formation energy -16.84 eV per formula unit

### MoF5
Space group P-1 (No. 2), 12 atoms in the conventional cell
Cell: a = 4.977 Å, b = 5.355 Å, c = 7.580 Å, α = 89.96 °, β = 89.13 °, γ = 89.15 °
Mo ×1 at 0.5000 0.0000 0.5000; neighbours 6 F at 1.80–2.00 Å
Mo ×1 at 0.5000 0.0000 0.0000; neighbours 6 F at 1.80–2.00 Å
F ×2 at 0.6253 0.0338 0.7488; neighbours 2 Mo at 2.00 Å
F ×2 at 0.8125 0.8265 0.4343; neighbours 1 Mo at 1.86 Å
F ×2 at 0.6655 0.2951 0.0625; neighbours 1 Mo at 1.86 Å
F ×2 at 0.3479 0.7067 0.5560; neighbours 1 Mo at 1.80 Å
F ×2 at 0.7999 0.8213 0.0489; neighbours 1 Mo at 1.80 Å
Volume 101.0 Å³ per formula unit, formation energy -14.04 eV per formula unit

### MoF3
Space group Pm-3m (No. 221), 4 atoms in the conventional cell
Cell: a = 4.067 Å
Mo ×1 at 0.5000 0.5000 0.5000; neighbours 6 F at 2.03 Å
F ×3 at 0.5000 0.0000 0.5000; neighbours 2 Mo at 2.03 Å
Volume 67.3 Å³ per formula unit, formation energy -9.46 eV per formula unit

### MoN2O3F2
Space group P2_1 (No. 4), 32 atoms in the conventional cell
Cell: a = 4.979 Å, b = 15.644 Å, c = 7.374 Å, β = 107.24 °
Mo ×2 at 0.4391 0.7728 0.0380; neighbours 4 O at 1.66–2.70 Å, 2 F at 1.86 Å
Mo ×2 at 0.9977 0.2280 0.4823; neighbours 4 O at 1.66–2.74 Å, 2 F at 1.86 Å
N ×2 at 0.3258 0.0660 0.9313; neighbours 1 O at 1.15 Å
N ×2 at 0.8285 0.9310 0.6704; neighbours 1 O at 1.15 Å
N ×2 at 0.9420 0.9970 0.2187; neighbours 1 N at 1.10 Å
N ×2 at 0.1484 0.9998 0.3265; neighbours 1 N at 1.10 Å
O ×2 at 0.1988 0.7472 0.7520; neighbours 2 Mo at 1.74–2.13 Å
O ×2 at 0.3070 0.2528 0.7468; neighbours 2 Mo at 1.74–2.13 Å
O ×2 at 0.3782 0.1195 0.0439; neighbours 1 N at 1.15 Å, 1 Mo at 2.70 Å
O ×2 at 0.7522 0.8810 0.5513; neighbours 1 N at 1.15 Å, 1 Mo at 2.74 Å
O ×2 at 0.3020 0.8666 0.0665; neighbours 1 Mo at 1.66 Å
O ×2 at 0.8851 0.1344 0.5370; neighbours 1 Mo at 1.66 Å
F ×2 at 0.6885 0.8020 0.9034; neighbours 1 Mo at 1.86 Å
F ×2 at 0.3291 0.1997 0.4302; neighbours 1 Mo at 1.86 Å
F ×2 at 0.1793 0.6928 0.0694; neighbours 1 Mo at 1.86 Å
F ×2 at 0.8226 0.3093 0.5922; neighbours 1 Mo at 1.86 Å
Volume 137.2 Å³ per formula unit, formation energy -10.09 eV per formula unit

### MoN2OF5
Space group P1 (No. 1), 18 atoms in the conventional cell
Cell: a = 5.986 Å, b = 6.736 Å, c = 7.985 Å, α = 90.00 °, β = 108.72 °, γ = 91.14 °
Mo ×1 at 0.9403 0.3936 0.7743; neighbours 5 F at 1.79–1.92 Å, 1 O at 2.10 Å
Mo ×1 at 0.0958 0.0771 0.1852; neighbours 1 O at 1.74 Å, 5 F at 1.84–1.88 Å
N ×1 at 0.2995 0.5853 0.4649
N ×1 at 0.7092 0.9498 0.4746
N ×1 at 0.4675 0.9010 0.8029
N ×1 at 0.5839 0.4705 0.1239; neighbours 1 O at 1.06 Å
O ×1 at 0.0018 0.1798 0.9749; neighbours 2 Mo at 1.74–2.10 Å
O ×1 at 0.6074 0.5946 0.2107; neighbours 1 N at 1.06 Å
F ×1 at 0.2062 0.0091 0.4222; neighbours 1 Mo at 1.85 Å
F ×1 at 0.8905 0.5765 0.5954; neighbours 1 Mo at 1.84 Å
F ×1 at 0.2750 0.8804 0.1352; neighbours 1 Mo at 1.84 Å
F ×1 at 0.8522 0.8925 0.1493; neighbours 1 Mo at 1.85 Å
F ×1 at 0.6388 0.2896 0.6693; neighbours 1 Mo at 1.85 Å
F ×1 at 0.0881 0.2137 0.6841; neighbours 1 Mo at 1.79 Å
F ×1 at 0.8269 0.5301 0.9297; neighbours 1 Mo at 1.85 Å
F ×1 at 0.2379 0.5185 0.8985; neighbours 1 Mo at 1.92 Å
F ×1 at 0.3608 0.2502 0.2442; neighbours 1 Mo at 1.88 Å
F ×1 at 0.9183 0.2641 0.2604; neighbours 1 Mo at 1.88 Å
Volume 152.4 Å³ per formula unit, formation energy -7.76 eV per formula unit

### Mo2N3O4F5
Space group P1 (No. 1), 56 atoms in the conventional cell
Cell: a = 7.485 Å, b = 9.728 Å, c = 12.814 Å, α = 79.55 °, β = 84.82 °, γ = 87.05 °
Mo ×1 at 0.5238 0.5925 0.7847; neighbours 3 O at 1.65–2.42 Å, 3 F at 1.80–2.03 Å
Mo ×1 at 0.5368 0.4458 0.2093; neighbours 3 O at 1.65–2.16 Å, 3 F at 1.81–2.16 Å
Mo ×1 at 0.9949 0.9461 0.3116; neighbours 3 O at 1.67–2.07 Å, 3 F at 1.85–2.22 Å
Mo ×1 at 0.9637 0.9802 0.7067; neighbours 3 O at 1.67–2.15 Å, 3 F at 1.85–2.04 Å
Mo ×1 at 0.4627 0.8158 0.9870; neighbours 2 O at 1.66–1.79 Å, 3 F at 1.80–2.09 Å
Mo ×1 at 0.4862 0.2579 0.0280; neighbours 3 O at 1.66–2.14 Å, 3 F at 1.82–2.19 Å
Mo ×1 at 0.0315 0.7032 0.4905; neighbours 3 O at 1.67–2.04 Å, 3 F at 1.87–2.23 Å
Mo ×1 at 0.9998 0.2355 0.5086; neighbours 3 O at 1.67–2.19 Å, 3 F at 1.81–2.03 Å
N ×1 at 0.0612 0.6252 0.0075; neighbours 1 N at 1.10 Å
N ×1 at 0.9252 0.5854 0.0143; neighbours 1 N at 1.10 Å
N ×1 at 0.5349 0.0481 0.4731; neighbours 1 N at 1.10 Å
N ×1 at 0.4693 0.9471 0.4899; neighbours 1 N at 1.10 Å
N ×1 at 0.5464 0.8289 0.2588
N ×1 at 0.2927 0.1598 0.6657; neighbours 1 O at 1.29 Å
N ×1 at 0.1342 0.4728 0.7845; neighbours 1 O at 1.15 Å
N ×1 at 0.1576 0.3468 0.1736; neighbours 1 O at 1.30 Å
N ×1 at 0.9198 0.1036 0.0316; neighbours 1 N at 1.10 Å
N ×1 at 0.0138 0.0233 0.0062; neighbours 1 N at 1.10 Å
N ×1 at 0.5654 0.4694 0.5034; neighbours 1 N at 1.10 Å
N ×1 at 0.5457 0.5753 0.4577; neighbours 1 N at 1.10 Å
O ×1 at 0.2010 0.5724 0.7959; neighbours 1 N at 1.15 Å, 1 Mo at 2.42 Å
O ×1 at 0.3250 0.3620 0.1385; neighbours 1 N at 1.30 Å, 2 Mo at 2.14–2.16 Å
O ×1 at 0.1765 0.8128 0.3960; neighbours 2 Mo at 1.79–2.07 Å
O ×1 at 0.1738 0.1069 0.6188; neighbours 1 N at 1.29 Å, 2 Mo at 2.15–2.19 Å
O ×1 at 0.6335 0.3574 0.0944; neighbours 2 Mo at 1.86–1.91 Å
O ×1 at 0.4480 0.7194 0.8817; neighbours 2 Mo at 1.79–1.94 Å
O ×1 at 0.8647 0.0848 0.5890; neighbours 2 Mo at 1.85–1.91 Å
O ×1 at 0.8602 0.8582 0.4259; neighbours 2 Mo at 1.81–2.04 Å
O ×1 at 0.4918 0.7106 0.6779; neighbours 1 Mo at 1.65 Å
O ×1 at 0.5399 0.3100 0.3074; neighbours 1 Mo at 1.65 Å
O ×1 at 0.9594 0.8466 0.2227; neighbours 1 Mo at 1.67 Å
O ×1 at 0.9241 0.0962 0.7880; neighbours 1 Mo at 1.67 Å
O ×1 at 0.4183 0.9769 0.9231; neighbours 1 Mo at 1.66 Å
O ×1 at 0.5035 0.1004 0.1024; neighbours 1 Mo at 1.66 Å
O ×1 at 0.9927 0.5813 0.4195; neighbours 1 Mo at 1.67 Å
O ×1 at 0.9533 0.3434 0.5956; neighbours 1 Mo at 1.67 Å
F ×1 at 0.4980 0.4372 0.7289; neighbours 1 Mo at 1.81 Å
F ×1 at 0.3461 0.5421 0.2633; neighbours 1 Mo at 1.82 Å
F ×1 at 0.2080 0.0241 0.2416; neighbours 1 Mo at 1.88 Å
F ×1 at 0.1552 0.8910 0.7781; neighbours 1 Mo at 1.86 Å
F ×1 at 0.7321 0.5339 0.2337; neighbours 1 Mo at 1.81 Å
F ×1 at 0.7592 0.5804 0.8045; neighbours 1 Mo at 1.80 Å
F ×1 at 0.7805 0.8609 0.7613; neighbours 1 Mo at 1.85 Å
F ×1 at 0.8472 0.0997 0.2656; neighbours 1 Mo at 1.85 Å
F ×1 at 0.6922 0.8443 0.0108; neighbours 1 Mo at 1.82 Å
F ×1 at 0.6301 0.2296 0.9106; neighbours 1 Mo at 1.82 Å
F ×1 at 0.8292 0.6641 0.5913; neighbours 1 Mo at 1.91 Å
F ×1 at 0.8481 0.3084 0.4088; neighbours 1 Mo at 1.81 Å
F ×1 at 0.2625 0.2460 0.9832; neighbours 1 Mo at 1.83 Å
F ×1 at 0.2781 0.8120 0.0881; neighbours 1 Mo at 1.80 Å
F ×1 at 0.2167 0.3056 0.4527; neighbours 1 Mo at 1.83 Å
F ×1 at 0.1912 0.6002 0.5814; neighbours 1 Mo at 1.87 Å
F ×1 at 0.5186 0.6233 0.0822; neighbours 2 Mo at 2.09–2.16 Å
F ×1 at 0.4517 0.4598 0.9222; neighbours 2 Mo at 2.03–2.19 Å
F ×1 at 0.0554 0.8473 0.6055; neighbours 2 Mo at 2.04–2.23 Å
F ×1 at 0.0685 0.0882 0.4169; neighbours 2 Mo at 2.03–2.22 Å
Volume 228.3 Å³ per formula unit, formation energy -19.92 eV per formula unit